Crystal structure (computed, machine-learned potential, ±0.7 kcal/mol per atom)

### Tl2Ba2Ca3Cu4O12
Space group P1 (No. 1), 23 atoms in the conventional cell
Cell: a = 3.835 Å, b = 3.961 Å, c = 22.093 Å, α = 90.53 °, β = 93.61 °, γ = 90.06 °
Ba ×1 at 0.6733 0.9433 0.6548; neighbours 6 O at 2.56–2.73 Å
Ba ×1 at 0.4045 0.8366 0.2821; neighbours 9 O at 2.80–2.90 Å
Ca ×1 at 0.3492 0.8281 0.1278; neighbours 6 O at 2.29–2.40 Å
Ca ×1 at 0.7445 0.2951 0.8458; neighbours 7 O at 2.38–2.66 Å
Ca ×1 at 0.7959 0.3224 0.9877; neighbours 8 O at 2.36–2.58 Å
Tl ×1 at 0.9470 0.3142 0.4020; neighbours 5 O at 2.09–3.13 Å
Tl ×1 at 0.8246 0.4372 0.5287; neighbours 2 O at 2.48–2.51 Å
Cu ×1 at 0.8731 0.3316 0.1935; neighbours 4 O at 1.92–1.99 Å
Cu ×1 at 0.3281 0.9236 0.4918; neighbours 2 O at 1.85–1.88 Å
Cu ×1 at 0.2034 0.4560 0.7354; neighbours 5 O at 1.92–2.34 Å
Cu ×1 at 0.2701 0.8170 0.9164; neighbours 4 O at 1.92–2.00 Å
O ×1 at 0.2290 0.0064 0.8033; neighbours 1 O at 1.49 Å, 1 Cu at 2.34 Å, 2 Ca at 2.42 Å
O ×1 at 0.2041 0.9492 0.7365; neighbours 1 O at 1.49 Å, 2 Cu at 1.95–2.01 Å, 2 Ba at 2.63 Å
O ×1 at 0.8709 0.8314 0.1874; neighbours 2 Cu at 1.98 Å, 2 Ca at 2.32 Å, 2 Ba at 2.83 Å
O ×1 at 0.7701 0.8161 0.9162; neighbours 2 Cu at 1.92 Å, 4 Ca at 2.46–2.57 Å
O ×1 at 0.4559 0.9333 0.4125; neighbours 1 Cu at 1.85 Å, 4 Tl at 2.44–3.13 Å, 1 Ba at 2.90 Å
O ×1 at 0.1583 0.9346 0.5696; neighbours 1 Cu at 1.88 Å, 2 Tl at 2.48–2.51 Å, 2 Ba at 2.64–2.73 Å
O ×1 at 0.3717 0.3312 0.1896; neighbours 2 Cu at 1.92 Å, 2 Ca at 2.40 Å, 2 Ba at 2.84 Å
O ×1 at 0.9144 0.3421 0.3074; neighbours 1 Tl at 2.09 Å, 4 Ba at 2.80–2.83 Å
O ×1 at 0.7010 0.4449 0.7286; neighbours 2 Cu at 1.92 Å, 2 Ba at 2.56 Å, 1 Ca at 2.66 Å
O ×1 at 0.3145 0.1314 0.0399; neighbours 1 O at 1.50 Å, 3 Ca at 2.29–2.36 Å
O ×1 at 0.2677 0.3198 0.9095; neighbours 2 Cu at 1.97–2.00 Å, 4 Ca at 2.38–2.58 Å
O ×1 at 0.3153 0.5104 0.0406; neighbours 1 O at 1.50 Å, 3 Ca at 2.29–2.36 Å
Volume 334.9 Å³ per formula unit, formation energy -854 kcal/mol


Crystal structures

### Ba2CaNi2Er3O10
Space group P1 (No. 1), 18 atoms in the conventional cell
Cell: a = 6.520 Å, b = 6.558 Å, c = 6.822 Å, α = 102.60 °, β = 101.92 °, γ = 117.09 °
Ba ×1 at 0.0002 0.0000 0.5036
Ba ×1 at 0.5008 0.5004 0.9967
Ca ×1 at 0.5436 0.9550 0.7495
Er ×1 at 0.0476 0.4548 0.2503
Er ×1 at 0.9530 0.5430 0.7497
Er ×1 at 0.4565 0.0451 0.2514
Ni ×1 at 0.9990 0.0016 0.0005
Ni ×1 at 0.4988 0.5026 0.4993
O ×1 at 0.9876 0.2788 0.8904
O ×1 at 0.4650 0.7554 0.3660
O ×1 at 0.5303 0.2412 0.6133
O ×1 at 0.0267 0.7339 0.1214
O ×1 at 0.2545 0.9726 0.8888
O ×1 at 0.7650 0.4720 0.3776
O ×1 at 0.2212 0.5150 0.6101
O ×1 at 0.7473 0.0334 0.1299
O ×1 at 0.7563 0.7526 0.7544
O ×1 at 0.2465 0.2425 0.2471
Volume 237.2 Å³ per formula unit, formation energy -1244 kcal/mol

---

### BaCaEuFeO6
Space group F-43m (No. 216), 40 atoms in the conventional cell
Cell: a = 8.002 Å
Ba ×4 at 0.2500 0.7500 0.2500
Ca ×4 at 0.5000 0.5000 0.0000
Eu ×4 at 0.2500 0.7500 0.7500
Fe ×4 at 0.5000 0.5000 0.5000
O ×24 at 0.2712 0.5000 0.5000
Volume 128.1 Å³ per formula unit, formation energy -561 kcal/mol

---

### BaCaEuSbO6
Space group C2/c (No. 15), 40 atoms in the conventional cell
Cell: a = 8.294 Å, b = 8.274 Å, c = 8.354 Å, β = 90.07 °
Ba ×4 at 0.0000 0.4863 0.7500
Ca ×4 at 0.0000 0.9840 0.7500
Eu ×4 at 0.2500 0.2500 0.0000
Sb ×4 at 0.7500 0.2500 0.0000
O ×8 at 0.0197 0.7982 0.0540
O ×8 at 0.7926 0.5161 0.5018
O ×8 at 0.1965 0.7705 0.7678
Volume 143.3 Å³ per formula unit, formation energy -658 kcal/mol